## Crystal structures of MgZn2TiWO6 (calculated, machine-learned potential, ±1.7 kcal/mol)

A) P1, 117.4 Å³ per formula unit, relative energy 14.2 kcal/mol; a = 5.151 Å, b = 5.170 Å, c = 5.835 Å, α = 91.1 °, β = 115.3 °, γ = 119.3 °
   Mg: 6 O at 2.02–2.09 Å
   Ti: 6 O at 1.91–2.26 Å
   Zn: 3 to 6 O at 1.92–2.19 Å
   W: 6 O at 2.08–2.20 Å
   O: 1 to 2 Zn at 1.92–2.19 Å, 1 Mg at 2.02–2.09 Å, 1 W at 2.08–2.20 Å, 1 Ti at 1.91–2.26 Å
B) P1, 117.6 Å³ per formula unit, relative energy 14.0 kcal/mol; a = 5.158 Å, b = 5.193 Å, c = 5.803 Å, α = 91.2 °, β = 114.9 °, γ = 119.4 °
   Mg: 6 O at 2.04–2.12 Å
   Ti: 6 O at 1.91–2.28 Å
   Zn: 3 to 6 O at 1.91–2.14 Å
   W: 6 O at 2.08–2.21 Å
   O: 1 Ti at 1.91–2.28 Å, 1 W at 2.08–2.21 Å, 1 Mg at 2.04–2.12 Å, 1 to 2 Zn at 1.91–2.14 Å
C) P1, 116.3 Å³ per formula unit, relative energy 0.0 kcal/mol; a = 5.065 Å, b = 5.161 Å, c = 5.422 Å, α = 103.6 °, β = 116.7 °, γ = 100.2 °
   Mg: 6 O at 2.02–2.15 Å
   Ti: 6 O at 1.97–2.26 Å, 1 W at 2.56 Å
   Zn: 5 O at 2.00–2.15 Å
   W: 6 O at 2.06–2.22 Å, 1 Ti at 2.56 Å
   O: 1 to 2 Zn at 2.00–2.15 Å, 1 W at 2.06–2.22 Å, 1 Ti at 1.97–2.26 Å, 1 Mg at 2.02–2.15 Å

## Crystal structures of ZnW4O8 (±8 kJ/mol)

a) I4/m, 135.7 Å³ per formula unit, relative energy 88.0 kJ/mol
   Zn: 2 Zn at 2.83 Å
   W: 6 O at 1.99–2.14 Å, 4 W at 2.55–2.83 Å
   O: 3 W at 1.99–2.14 Å

b) P1, 150.6 Å³ per formula unit, relative energy 121.0 kJ/mol
   Zn: 6 O at 2.10–2.30 Å
   W: 6 O at 2.02–2.14 Å, 3 to 4 W at 2.50–2.88 Å
   O: 3 W at 2.02–2.14 Å, 0 to 1 Zn at 2.10–2.30 Å

c) I4/m, 139.1 Å³ per formula unit, relative energy 0.0 kJ/mol
   Zn: 4 O at 2.02 Å
   W: 6 O at 2.01–2.12 Å, 4 W at 2.57–2.88 Å
   O: 3 W at 2.01–2.12 Å, 0 to 1 Zn at 2.02 Å

## Crystal structures of MgZn2VWO6 (±1.7 kcal/mol)

1) P1, 114.4 Å³ per formula unit, energy above the lowest 0.0 kcal/mol
   Mg: 6 O at 2.04–2.20 Å
   V: 6 O at 2.00–2.32 Å, 1 W at 2.43 Å
   Zn: 5 to 6 O at 1.97–2.26 Å
   W: 6 O at 1.97–2.22 Å, 1 V at 2.43 Å
   O: 1 to 2 Zn at 1.97–2.26 Å, 1 W at 1.97–2.22 Å, 1 Mg at 2.04–2.20 Å, 1 V at 2.00–2.32 Å

2) P1, 117.2 Å³ per formula unit, energy above the lowest 10.6 kcal/mol
   Mg: 6 O at 2.02–2.12 Å
   V: 6 O at 2.08–2.26 Å
   Zn: 3 to 6 O at 1.90–2.15 Å
   W: 6 O at 1.95–2.19 Å
   O: 1 to 2 Zn at 1.90–2.15 Å, 1 Mg at 2.02–2.12 Å, 1 W at 1.95–2.19 Å, 1 V at 2.08–2.26 Å

## Crystal structures of ZnW3P3O13 (±13 kJ/mol)

A) P2_1, 228.3 Å³ per formula unit, energy above the lowest 0.0 kJ/mol; a = 6.892 Å, b = 6.616 Å, c = 10.216 Å, β = 101.5 °
   Zn: 4 O at 1.91–2.08 Å
   P: 4 O at 1.49–1.57 Å
   W: 6 O at 1.92–2.29 Å, 0 to 1 W at 2.63 Å
   O: 0 to 1 P at 1.49–1.57 Å, 0 to 3 W at 1.92–2.29 Å, 0 to 1 Zn at 1.91–2.08 Å
B) P2_1, 257.1 Å³ per formula unit, energy above the lowest 79.0 kJ/mol; a = 7.685 Å, b = 6.560 Å, c = 10.473 Å, β = 103.1 °
   Zn: 3 O at 2.04–2.26 Å, 1 W at 2.61 Å
   P: 4 O at 1.50–1.60 Å
   W: 5 to 6 O at 1.91–2.21 Å, 0 to 1 Zn at 2.61 Å
   O: 0 to 1 P at 1.50–1.60 Å, 1 to 3 W at 1.91–2.21 Å, 0 to 1 Zn at 2.04–2.26 Å